## Crystal structure (calculated, machine-learned potential, ±0.03 eV per atom)

Al2Si4O11
Space group P-1 (No. 2), 17 atoms in the conventional cell
Cell: a = 5.177 Å, b = 5.179 Å, c = 9.421 Å, α = 86.05 °, β = 80.04 °, γ = 61.41 °
Al ×2 at 0.3123 0.3128 0.0001
Si ×2 at 0.2768 0.9871 0.2946
Si ×2 at 0.9223 0.6340 0.2958
O ×1 at 0.5000 0.5000 0.0000
O ×2 at 0.3874 0.0101 0.1238
O ×2 at 0.9526 0.5745 0.1244
O ×2 at 0.5734 0.7824 0.3641
O ×2 at 0.1064 0.3150 0.3643
O ×2 at 0.0550 0.8477 0.3211
Volume 218.4 Å³ per formula unit, formation energy -55.00 eV per formula unit